Al2O3 with oxides of the alkali metals (calculated, ±3 kcal/mol)

| element | reaction | reaction energy per formula unit formed (kcal/mol) |
| --- | --- | --- |
| K | 3 K2O + Al2O3 -> 2 K3AlO3 | -39 |
| Rb | 3 Rb2O + Al2O3 -> 2 Rb3AlO3 | -40 |
| Cs | 3 Cs2O + Al2O3 -> 2 Cs3AlO3 | -33 |


B2S3 with sulfides of the alkali metals (±0.16 eV)

Li: reaction 3 Li2S + B2S3 → 2 Li3BS3; energy per formula unit of product -0.08 eV; change in volume 15.3 %. Na: reaction 3 Na2S + B2S3 → 2 Na3BS3; energy per formula unit of product -0.79 eV; change in volume -0.5 %. K: reaction 3 K2S + B2S3 → 2 K3BS3; energy per formula unit of product -1.53 eV; change in volume -5.4 %. Rb: reaction 3 Rb2S + B2S3 → 2 Rb3BS3; energy per formula unit of product -1.75 eV; change in volume -3.3 %. Cs: reaction 3 Cs2S + B2S3 → 2 Cs3BS3; energy per formula unit of product -1.89 eV; change in volume 5.5 %.


BiF3 with fluorides of the alkali metals (±7 kJ/mol)

- Na: reaction 3 NaF + BiF3 → Na3BiF6, reaction energy per formula unit formed 35 kJ/mol
- Rb: reaction 3 RbF + BiF3 → Rb3BiF6, reaction energy per formula unit formed 21 kJ/mol
- Cs: reaction 3 CsF + BiF3 → Cs3BiF6, reaction energy per formula unit formed -18 kJ/mol